Relaxed crystal structures (calculated, from a machine-learned potential, ±1.2 kcal/mol per atom)

Co6O5F7
Space group Pm (No. 6), 18 atoms in the conventional cell
Cell: a = 4.554 Å, b = 9.090 Å, c = 4.568 Å, β = 93.24 °
Co ×1 at 0.0071 0.0000 0.0108
Co ×2 at 0.9645 0.3397 0.9816
Co ×2 at 0.5070 0.1569 0.5152
Co ×1 at 0.5411 0.5000 0.4758
O ×1 at 0.7993 0.5000 0.1903
O ×2 at 0.6909 0.3270 0.6881
O ×1 at 0.7191 0.0000 0.7242
O ×1 at 0.3065 0.0000 0.3154
F ×2 at 0.8073 0.1691 0.2062
F ×2 at 0.2911 0.6689 0.2902
F ×2 at 0.2022 0.1702 0.8170
F ×1 at 0.2010 0.5000 0.7872
Volume 188.8 Å³ per formula unit, formation energy -691 kcal/mol

---

KSr2FeNb4O15
Space group Cm (No. 8), 92 atoms in the conventional cell
Cell: a = 17.466 Å, b = 17.219 Å, c = 3.951 Å, β = 90.73 °
K ×4 at 0.7498 0.7511 0.0084
Sr ×4 at 0.4728 0.8363 0.0187
Sr ×2 at 0.8291 0.0000 0.0258
Sr ×2 at 0.6544 0.5000 0.0132
Nb ×4 at 0.8126 0.6059 0.5237
Nb ×4 at 0.6758 0.8962 0.5256
Nb ×4 at 0.1006 0.8142 0.5317
Nb ×4 at 0.3919 0.6791 0.5210
Fe ×2 at 0.9960 0.5000 0.5459
Fe ×2 at 0.5026 0.5000 0.5339
O ×4 at 0.5026 0.7306 0.4916
O ×2 at 0.7287 0.0000 0.4901
O ×2 at 0.7720 0.5000 0.4758
O ×4 at 0.7142 0.6443 0.4942
O ×4 at 0.7920 0.8564 0.4887
O ×4 at 0.1511 0.7141 0.4895
O ×4 at 0.3623 0.7910 0.4807
O ×2 at 0.5027 0.0000 0.9675
O ×2 at 0.5028 0.5000 0.9563
O ×4 at 0.5802 0.5715 0.4834
O ×4 at 0.9266 0.9282 0.4764
O ×4 at 0.0727 0.5777 0.4814
O ×4 at 0.4298 0.9239 0.4991
O ×4 at 0.8236 0.6052 0.9937
O ×4 at 0.6891 0.8975 0.9904
O ×4 at 0.1073 0.8207 0.9948
O ×4 at 0.4004 0.6873 0.9901
Volume 297.0 Å³ per formula unit, formation energy -1418 kcal/mol

---

AlH3O3
Space group Pbca (No. 61), 56 atoms in the conventional cell
Cell: a = 5.030 Å, b = 9.288 Å, c = 8.627 Å
Al ×8 at 0.0309 0.9884 0.6657
H ×8 at 0.1794 0.1118 0.9626
H ×8 at 0.8306 0.1938 0.8103
H ×8 at 0.8401 0.1834 0.1134
O ×8 at 0.3685 0.1121 0.9843
O ×8 at 0.8551 0.0918 0.8288
O ×8 at 0.7693 0.1265 0.1972
Volume 50.4 Å³ per formula unit, formation energy -320 kcal/mol

---

Ba3Sn2As4
Space group P2_1/c (No. 14), 36 atoms in the conventional cell
Cell: a = 8.025 Å, b = 19.778 Å, c = 7.905 Å, β = 112.28 °
Ba ×4 at 0.2119 0.6831 0.5084
Ba ×4 at 0.7377 0.5602 0.4931
Ba ×4 at 0.2587 0.5641 0.0123
Sn ×4 at 0.2099 0.3764 0.0248
Sn ×4 at 0.3153 0.2581 0.9017
As ×4 at 0.5010 0.5649 0.7530
As ×4 at 0.9995 0.5544 0.2509
As ×4 at 0.9646 0.8173 0.2831
As ×4 at 0.5117 0.1992 0.2164
Volume 290.2 Å³ per formula unit, formation energy -204 kcal/mol

* * *

Relaxed crystal structure (±0.03 eV/atom)

### MoW3Te4Se2S2
Space group P3m1 (No. 156), 12 atoms in the conventional cell
Cell: a = 3.359 Å, c = 36.117 Å
Te ×1 at 0.6667 0.3333 0.3316; neighbours 3 W at 2.69 Å
Te ×1 at 0.6667 0.3333 0.7078; neighbours 3 W at 2.69 Å
Te ×1 at 0.6667 0.3333 0.2281; neighbours 3 W at 2.69 Å
Te ×1 at 0.6667 0.3333 0.6044; neighbours 3 W at 2.69 Å
Mo ×1 at 0.6667 0.3333 0.0992; neighbours 6 S at 2.45 Å
W ×1 at 0.6667 0.3333 0.4677; neighbours 6 Se at 2.54 Å
W ×1 at 0.0000 0.0000 0.2799; neighbours 6 Te at 2.69 Å, 6 W at 3.36 Å
W ×1 at 0.0000 0.0000 0.6562; neighbours 6 Te at 2.69 Å, 6 W at 3.36 Å
Se ×1 at 0.0000 0.0000 0.4222; neighbours 3 W at 2.54 Å
Se ×1 at 0.0000 0.0000 0.5132; neighbours 3 W at 2.54 Å
S ×1 at 0.0000 0.0000 0.0577; neighbours 3 Mo at 2.45 Å
S ×1 at 0.0000 0.0000 0.1408; neighbours 3 Mo at 2.45 Å
Volume 352.8 Å³ per formula unit, formation energy −0.384 eV/atom